## Polymorphs of Pu2S3 (computed, machine-learned potential, ±7 meV/atom)

A) I-42d, 109.6 Å³ per formula unit, relative energy 0 meV/atom
   Pu: 8 S at 2.78–2.97 Å
   Pu: 8 S at 2.80–3.03 Å
   Pu: 8 S at 2.77–3.10 Å
   S: 5 Pu at 2.77–2.97 Å
   S: 6 Pu at 2.80–3.10 Å
   S: 5 Pu at 2.77–2.97 Å
B) R-3c, 132.6 Å³ per formula unit, relative energy 82 meV/atom
   Pu: 6 S at 2.76–2.82 Å
   S: 4 Pu at 2.76–2.82 Å

* * *

## Polymorphs of Pu2Se3

a) Pnma, 125.4 Å³ per formula unit, relative energy 0 meV/atom; a = 11.252 Å, b = 4.084 Å, c = 10.915 Å
   Pu (0.991, 0.250, 0.688): 7 Se at 2.90–2.95 Å
   Pu (0.194, 0.750, 0.995): 8 Se at 2.99–3.42 Å
   Se (0.047, 0.250, 0.126): 5 Pu at 2.92–3.01 Å
   Se (0.121, 0.750, 0.555): 5 Pu at 2.90–3.00 Å
   Se (0.229, 0.250, 0.798): 5 Pu at 2.94–3.42 Å
b) I-42d, 124.0 Å³ per formula unit, relative energy 11 meV/atom; a = 8.704 Å, c = 26.180 Å
   Pu (0.743, 0.632, 0.710): 8 Se at 2.89–3.20 Å
   Pu (0.500, 0.500, 0.167): 8 Se at 2.91–3.09 Å
   Pu (0.880, 0.250, 0.125): 8 Se at 2.92–3.15 Å
   Se (0.180, 0.426, 0.147): 5 Pu at 2.89–3.10 Å
   Se (0.572, 0.175, 0.183): 6 Pu at 2.93–3.20 Å
   Se (0.674, 0.921, 0.984): 5 Pu at 2.89–3.09 Å

* * *

## Polymorphs of Pu3Al (±3 kJ/mol)

a) Pm-3m, 96.3 Å³ per formula unit, relative energy 0.0 kJ/mol; a = 4.583 Å
   Pu (0.000, 0.000, 0.500): 4 Al at 3.24 Å, 14 Pu at 3.24–4.58 Å
   Al (0.500, 0.500, 0.500): 12 Pu at 3.24 Å

b) R-3m, 96.0 Å³ per formula unit, relative energy 76.5 kJ/mol; a = 3.262 Å, c = 31.269 Å
   Pu (0.333, 0.667, 0.921): 3 Al at 3.10 Å, 12 Pu at 3.26–4.66 Å
   Pu (0.667, 0.333, 0.833): 18 Pu at 3.26–4.66 Å
   Al (0.000, 0.000, 0.000): 6 Pu at 3.10 Å

* * *

## Polymorphs of Pu3Au (±0.6 kcal/mol)

A) Fm-3m, 93.8 Å³ per formula unit, relative energy 4.3 kcal/mol; a = 7.214 Å
   Pu (0.250, 0.750, 0.250): 10 Pu at 3.12–3.61 Å, 4 Au at 3.12 Å
   Pu (0.000, 0.000, 0.000): 8 Pu at 3.12 Å, 6 Au at 3.61 Å
   Au (0.000, 0.500, 0.000): 14 Pu at 3.12–3.61 Å
B) P6_3/mmc, 96.6 Å³ per formula unit, relative energy 0.0 kcal/mol; a = 6.515 Å, c = 5.258 Å
   Pu (0.173, 0.346, 0.250): 12 Pu at 3.14–4.53 Å, 4 Au at 3.19–3.26 Å
   Au (0.333, 0.667, 0.750): 12 Pu at 3.19–3.26 Å